## Crystal structures (calculated, from a machine-learned potential, ±3 kJ/mol per atom)

Ba7Fe7F34
Space group C2/m (No. 12), 96 atoms in the conventional cell
Cell: a = 16.948 Å, b = 11.298 Å, c = 7.646 Å, β = 102.05 °
Ba ×8; neighbours 11 F at 2.58–3.42 Å
Ba ×2; neighbours 10 F at 2.67–2.80 Å
Ba ×4; neighbours 12 F at 2.68–3.29 Å
Fe ×8; neighbours 6 F at 1.90–1.97 Å
Fe ×4; neighbours 6 F at 1.90–1.93 Å
Fe ×2; neighbours 6 F at 1.94–2.15 Å
F ×8; neighbours 1 Fe at 1.90 Å, 2 Ba at 2.58–2.80 Å
F ×8; neighbours 1 Fe at 1.94 Å, 3 Ba at 2.68–2.97 Å
F ×4; neighbours 1 Fe at 1.90 Å, 4 Ba at 2.67–3.42 Å
F ×8; neighbours 1 Fe at 1.93 Å, 3 Ba at 2.64–2.93 Å
F ×8; neighbours 2 Fe at 1.93–1.97 Å, 1 Ba at 3.26 Å
F ×4; neighbours 1 Fe at 1.93 Å, 3 Ba at 2.78–2.99 Å
F ×8; neighbours 1 Fe at 1.90 Å, 2 Ba at 2.59–2.69 Å
F ×8; neighbours 2 Fe at 1.96–2.15 Å, 2 Ba at 2.87–3.29 Å
F ×4; neighbours 1 Fe at 1.94 Å, 2 Ba at 2.65 Å
F ×8; neighbours 1 Fe at 1.90 Å, 2 Ba at 2.68–2.75 Å
Volume 715.9 Å³ per formula unit, formation energy -15436 kJ/mol

BaFeF4
Space group Cmc2_1 (No. 36), 24 atoms in the conventional cell
Cell: a = 4.248 Å, b = 14.803 Å, c = 5.725 Å
Ba ×4; neighbours 11 F at 2.62–3.47 Å
Fe ×4; neighbours 6 F at 1.97–2.14 Å
F ×4; neighbours 2 Fe at 2.13 Å, 3 Ba at 2.80–3.47 Å
F ×4; neighbours 2 Fe at 1.97–2.14 Å, 2 Ba at 2.84 Å
F ×4; neighbours 1 Fe at 2.01 Å, 3 Ba at 2.62–2.69 Å
F ×4; neighbours 1 Fe at 2.02 Å, 3 Ba at 2.63–2.92 Å
Volume 90.0 Å³ per formula unit, formation energy -1930 kJ/mol